## Relaxed crystal structures (calculated, ±0.03 eV/atom)

### Ce3IrI3
Space group I4_132 (No. 214), 56 atoms in the conventional cell
Cell: a = 12.345 Å
Ce ×24 at 0.3555 0.8750 0.3945; neighbours 4 I at 3.27–3.35 Å
Ir ×8 at 0.8750 0.3750 0.1250
I ×24 at 0.6250 0.8873 0.3627; neighbours 4 Ce at 3.27–3.35 Å
Volume 235.2 Å³ per formula unit, formation energy -1.307 eV/atom

### Ba11Cu5Bi8O29
Space group P-1 (No. 2), 53 atoms in the conventional cell
Cell: a = 5.502 Å, b = 12.064 Å, c = 13.623 Å, α = 89.65 °, β = 80.32 °, γ = 89.96 °
Ba ×2 at 0.0266 0.7753 0.9394; neighbours 10 O at 2.68–3.37 Å
Ba ×2 at 0.4461 0.4497 0.1326; neighbours 9 O at 2.64–3.48 Å
Ba ×2 at 0.3671 0.8480 0.2736; neighbours 7 O at 2.61–2.92 Å
Ba ×2 at 0.0838 0.3396 0.7989; neighbours 9 O at 2.66–3.01 Å
Ba ×2 at 0.2023 0.9477 0.6012; neighbours 7 O at 2.54–3.40 Å
Ba ×1 at 0.5000 0.0000 0.0000; neighbours 10 O at 2.75–3.13 Å
Cu ×2 at 0.4814 0.7141 0.0633; neighbours 5 O at 1.81–2.41 Å
Cu ×1 at 0.0000 0.5000 0.0000; neighbours 4 O at 1.93–1.99 Å
Cu ×2 at 0.9436 0.9298 0.1425; neighbours 5 O at 2.00–2.15 Å
Bi ×2 at 0.1382 0.6269 0.6685; neighbours 4 O at 2.02–2.39 Å
Bi ×2 at 0.2220 0.2575 0.5111; neighbours 4 O at 2.07–2.68 Å
Bi ×2 at 0.6550 0.8406 0.7543; neighbours 4 O at 2.03–2.88 Å
Bi ×2 at 0.2854 0.5687 0.4104; neighbours 4 O at 2.04–2.59 Å
O ×2 at 0.1602 0.7475 0.4621; neighbours 2 Bi at 2.07–2.34 Å, 2 Ba at 2.89–3.11 Å
O ×2 at 0.6931 0.8241 0.1052; neighbours 2 Cu at 1.92–2.01 Å, 4 Ba at 2.68–2.86 Å
O ×2 at 0.7729 0.1919 0.8969; neighbours 2 Cu at 1.81–2.15 Å, 4 Ba at 2.61–2.97 Å
O ×2 at 0.4037 0.6228 0.2685; neighbours 1 Bi at 2.04 Å, 4 Ba at 2.73–3.01 Å
O ×2 at 0.7496 0.9054 0.5474; neighbours 2 Bi at 2.12–2.88 Å, 3 Ba at 2.66–3.02 Å
O ×2 at 0.2546 0.3906 0.9643; neighbours 2 Cu at 1.91 Å, 4 Ba at 2.66–2.78 Å
O ×2 at 0.2485 0.6058 0.0344; neighbours 2 Cu at 1.92–1.99 Å, 4 Ba at 2.64–2.80 Å
O ×2 at 0.5440 0.7718 0.8908; neighbours 1 Bi at 2.03 Å, 1 Cu at 2.41 Å, 4 Ba at 2.69–3.13 Å
O ×2 at 0.2263 0.3611 0.3744; neighbours 3 Bi at 2.19–2.59 Å, 1 Ba at 3.48 Å
O ×2 at 0.0273 0.7905 0.7285; neighbours 2 Bi at 2.11–2.19 Å, 2 Ba at 2.63–2.88 Å
O ×2 at 0.0777 0.4448 0.6083; neighbours 3 Bi at 2.06–2.68 Å, 1 Ba at 2.89 Å
O ×2 at 0.2135 0.0210 0.1857; neighbours 1 Cu at 2.02 Å, 1 Bi at 2.05 Å, 4 Ba at 2.61–3.40 Å
O ×2 at 0.0633 0.5676 0.8098; neighbours 1 Bi at 2.02 Å, 4 Ba at 2.76–3.06 Å
O ×2 at 0.8379 0.8845 0.2849; neighbours 1 Cu at 2.00 Å, 4 Ba at 2.54–2.94 Å
O ×1 at 0.0000 0.0000 0.0000; neighbours 2 Cu at 2.09 Å, 4 Ba at 2.75–2.83 Å
Volume 891.4 Å³ per formula unit, formation energy -1.875 eV/atom

### MgCo6O8F4
Space group C2 (No. 5), 38 atoms in the conventional cell
Cell: a = 9.658 Å, b = 6.118 Å, c = 6.883 Å, β = 108.76 °
Mg ×2 at 0.0000 0.9086 0.0000; neighbours 2 F at 2.02 Å, 4 O at 2.03–2.06 Å
Co ×4 at 0.6586 0.6849 0.6523; neighbours 4 O at 1.92–2.08 Å, 2 F at 1.99–2.04 Å
Co ×4 at 0.7550 0.6795 0.1674; neighbours 3 O at 1.78–1.86 Å, 2 F at 2.01–2.30 Å
Co ×2 at 0.0000 0.6825 0.5000; neighbours 4 O at 1.80–2.00 Å, 2 F at 2.05 Å
Co ×2 at 0.0000 0.4725 0.0000; neighbours 4 O at 1.84–2.03 Å, 2 F at 2.17 Å
O ×4 at 0.7138 0.3964 0.1741; neighbours 2 Co at 1.78–1.92 Å, 1 Mg at 2.03 Å
O ×2 at 0.0000 0.3874 0.5000; neighbours 3 Co at 1.80–1.99 Å
O ×4 at 0.0468 0.6867 0.8045; neighbours 3 Co at 1.86–2.03 Å, 1 Mg at 2.06 Å
O ×4 at 0.6928 0.9628 0.1640; neighbours 3 Co at 1.83–2.08 Å
O ×2 at 0.0000 0.9884 0.5000; neighbours 3 Co at 1.87–1.96 Å
F ×4 at 0.7816 0.6878 0.4699; neighbours 3 Co at 1.99–2.05 Å
F ×4 at 0.4428 0.6756 0.1289; neighbours 1 Mg at 2.02 Å, 3 Co at 2.04–2.30 Å
Volume 192.5 Å³ per formula unit, formation energy -1.479 eV/atom